Relaxed crystal structures (calculated, machine-learned potential, ±1.2 kcal/mol per atom)

### Yb3Ga8
Space group Immm (No. 71), 22 atoms in the conventional cell
Cell: a = 4.122 Å, b = 4.284 Å, c = 25.482 Å
Yb ×4 at 0.5000 0.5000 0.1460
Yb ×2 at 0.5000 0.0000 0.0000
Ga ×4 at 0.0000 0.5000 0.2482
Ga ×4 at 0.5000 0.5000 0.4056
Ga ×4 at 0.5000 0.5000 0.3098
Ga ×4 at 0.0000 0.5000 0.0480
Volume 225.0 Å³ per formula unit, formation energy -128 kcal/mol

### YbGa4
Space group C2/m (No. 12), 10 atoms in the conventional cell
Cell: a = 6.104 Å, b = 6.047 Å, c = 6.038 Å, β = 118.63 °
Yb ×2 at 0.0000 0.0000 0.5000
Ga ×4 at 0.4111 0.0000 0.2712
Ga ×4 at 0.5000 0.2721 0.0000
Volume 97.8 Å³ per formula unit, formation energy -49 kcal/mol

### YbGa6
Space group P4/nbm (No. 125), 14 atoms in the conventional cell, origin choice 2
Cell: a = 5.901 Å, c = 7.624 Å
Yb ×2 at 0.2500 0.7500 0.0000
Ga ×4 at 0.2500 0.2500 0.1602
Ga ×8 at 0.5628 0.4372 0.3505
Volume 132.7 Å³ per formula unit, formation energy -51 kcal/mol

### YbZnGa
Space group C2/m (No. 12), 12 atoms in the conventional cell
Cell: a = 10.406 Å, b = 4.448 Å, c = 7.145 Å, β = 133.04 °
Yb ×4 at 0.0371 0.5000 0.2894
Zn ×4 at 0.1653 0.0000 0.7169
Ga ×4 at 0.3360 0.5000 0.8838
Volume 60.4 Å³ per formula unit, formation energy -33 kcal/mol

### Yb2ZnGa
Space group Fm-3m (No. 225), 16 atoms in the conventional cell
Cell: a = 7.172 Å
Yb ×8 at 0.2500 0.2500 0.2500
Zn ×4 at 0.5000 0.0000 0.5000
Ga ×4 at 0.0000 0.0000 0.5000
Volume 92.2 Å³ per formula unit, formation energy -36 kcal/mol

### YbZn2Ga2
Space group I4/mmm (No. 139), 10 atoms in the conventional cell
Cell: a = 4.101 Å, c = 10.990 Å
Yb ×2 at 0.0000 0.0000 0.0000
Zn ×4 at 0.5000 0.5000 0.1097
Ga ×4 at 0.0000 0.5000 0.2500
Volume 92.4 Å³ per formula unit, formation energy -42 kcal/mol

---

Relaxed crystal structures (±5 kJ/mol per atom)

### Zr2Zn3Ga3
Space group Pmmm (No. 47), 8 atoms in the conventional cell
Cell: a = 3.990 Å, b = 4.031 Å, c = 8.159 Å
Zr ×2; neighbours 6 Ga at 2.83 Å, 6 Zn at 2.84–2.89 Å, 6 Zr at 3.99–4.15 Å
Zn ×1; neighbours 4 Ga at 2.82 Å, 4 Zn at 2.84 Å, 4 Zr at 2.88 Å
Zn ×1; neighbours 8 Ga at 2.84–2.91 Å, 4 Zr at 2.84 Å
Zn ×1; neighbours 4 Ga at 2.80 Å, 4 Zn at 2.84 Å, 4 Zr at 2.89 Å
Ga ×2; neighbours 6 Zn at 2.80–2.91 Å, 4 Zr at 2.84 Å, 2 Ga at 2.92 Å
Ga ×1; neighbours 4 Zr at 2.83 Å, 4 Zn at 2.84 Å, 4 Ga at 2.92 Å
Volume 131.2 Å³ per formula unit, formation energy -416 kJ/mol

---

### ZrGa
Space group I4_1/amd (No. 141), 16 atoms in the conventional cell
Cell: a = 3.861 Å, c = 20.428 Å
Zr ×8; neighbours 7 Ga at 2.81–3.00 Å, 10 Zr at 3.48–3.86 Å
Ga ×8; neighbours 2 Ga at 2.54 Å, 7 Zr at 2.81–3.00 Å
Volume 38.1 Å³ per formula unit, formation energy -138 kJ/mol
Same arrangement of atoms: CrB, FeB, MoB, WB

---

### ZrGa3
Space group I4/mmm (No. 139), 16 atoms in the conventional cell
Cell: a = 3.942 Å, c = 17.404 Å
Zr ×4; neighbours 12 Ga at 2.79–3.02 Å, 5 Zr at 3.94–4.12 Å
Ga ×4; neighbours 8 Ga at 2.79–2.92 Å, 4 Zr at 2.85 Å
Ga ×4; neighbours 8 Ga at 2.79–2.95 Å, 4 Zr at 3.02 Å
Ga ×4; neighbours 4 Zr at 2.79 Å, 8 Ga at 2.92–2.95 Å
Volume 67.6 Å³ per formula unit, formation energy -220 kJ/mol
Same arrangement of atoms: ZrAl3, HfAl3

---

### ZrGa3
Space group I4/mmm (No. 139), 8 atoms in the conventional cell
Cell: a = 3.879 Å, c = 9.066 Å
Zr ×2; neighbours 12 Ga at 2.74–2.98 Å, 4 Zr at 3.88 Å
Ga ×4; neighbours 8 Ga at 2.74–2.98 Å, 4 Zr at 2.98 Å
Ga ×2; neighbours 4 Zr at 2.74 Å, 8 Ga at 2.98 Å
Volume 68.2 Å³ per formula unit, formation energy -217 kJ/mol
Same arrangement of atoms: Be3Co, HfGa3